## Relaxed crystal structures (calculated, from a machine-learned potential, ±0.05 eV/atom)

Mg6WC
Space group P1 (No. 1), 16 atoms in the conventional cell
Cell: a = 5.456 Å, b = 5.777 Å, c = 10.848 Å, α = 79.84 °, β = 78.35 °, γ = 64.16 °
Mg ×1 at 0.5862 0.7648 0.5086
Mg ×1 at 0.5525 0.2604 0.5922
Mg ×1 at 0.8239 0.2994 0.0548
Mg ×1 at 0.9099 0.8163 0.9237
Mg ×1 at 0.0506 0.8062 0.6557
Mg ×1 at 0.9615 0.3207 0.7496
Mg ×1 at 0.4121 0.3306 0.8764
Mg ×1 at 0.3634 0.8239 0.0537
Mg ×1 at 0.0898 0.8947 0.3397
Mg ×1 at 0.1239 0.3265 0.4462
Mg ×1 at 0.1456 0.4486 0.1805
Mg ×1 at 0.6272 0.9433 0.2280
W ×1 at 0.4680 0.8468 0.7784
W ×1 at 0.6144 0.4271 0.3146
C ×1 at 0.6588 0.5754 0.8965
C ×1 at 0.6122 0.1152 0.4014
Volume 149.9 Å³ per formula unit, formation energy 0.287 eV/atom

Dy3Fe2Si3
Space group Cmcm (No. 63), 32 atoms in the conventional cell
Cell: a = 4.081 Å, b = 10.440 Å, c = 13.586 Å
Dy ×8 at 0.0000 0.4193 0.1127
Dy ×4 at 0.5000 0.3662 0.7500
Fe ×8 at 0.5000 0.2153 0.4197
Si ×8 at 0.0000 0.1212 0.0399
Si ×4 at 0.0000 0.1755 0.7500
Volume 144.7 Å³ per formula unit, formation energy -0.677 eV/atom

SrMg14Cd
Space group P-6m2 (No. 187), 16 atoms in the conventional cell
Cell: a = 6.541 Å, c = 10.450 Å
Sr ×1 at 0.0000 0.0000 0.0000
Mg ×3 at 0.0144 0.5072 0.0000
Mg ×3 at 0.9912 0.4956 0.5000
Mg ×6 at 0.1683 0.8317 0.2643
Mg ×2 at 0.6667 0.3333 0.2399
Cd ×1 at 0.0000 0.0000 0.5000
Volume 387.1 Å³ per formula unit, formation energy 0.032 eV/atom
Same arrangement of atoms: Mg14HfAl, Mg14HfBi, Mg14CeHf, Mg14AlSi

Li4Co2MnO7
Space group P1 (No. 1), 28 atoms in the conventional cell
Cell: a = 2.820 Å, b = 9.498 Å, c = 9.638 Å, α = 66.68 °, β = 81.61 °, γ = 89.95 °
Li ×1 at 0.3473 0.9122 0.3101
Li ×1 at 0.0742 0.7838 0.8473
Li ×1 at 0.7874 0.6482 0.4244
Li ×1 at 0.5018 0.5105 0.9968
Li ×1 at 0.2148 0.3641 0.5681
Li ×1 at 0.9277 0.2152 0.1488
Li ×1 at 0.6463 0.0801 0.6925
Li ×1 at 0.7165 0.8697 0.5698
Mn ×1 at 0.9966 0.9890 0.0062
Mn ×1 at 0.5735 0.2894 0.8524
Co ×1 at 0.4242 0.7038 0.1529
Co ×1 at 0.1525 0.6035 0.6928
Co ×1 at 0.8585 0.4249 0.2868
Co ×1 at 0.2920 0.1406 0.4278
O ×1 at 0.4744 0.1054 0.0508
O ×1 at 0.1856 0.9910 0.6182
O ×1 at 0.8925 0.8029 0.2158
O ×1 at 0.6025 0.6729 0.7922
O ×1 at 0.3305 0.5286 0.3425
O ×1 at 0.0364 0.3739 0.9265
O ×1 at 0.7686 0.2512 0.4782
O ×1 at 0.2471 0.7417 0.5042
O ×1 at 0.9523 0.6000 0.0969
O ×1 at 0.6663 0.4519 0.6658
O ×1 at 0.3869 0.3207 0.2314
O ×1 at 0.1059 0.1914 0.7881
O ×1 at 0.8143 0.0516 0.3597
O ×1 at 0.5234 0.8817 0.9529
Volume 117.0 Å³ per formula unit, formation energy -1.849 eV/atom

Tl2Ba2Mg2Co3O10
Space group Cm (No. 8), 38 atoms in the conventional cell
Cell: a = 5.380 Å, b = 35.020 Å, c = 3.801 Å, β = 134.56 °
Ba ×4 at 0.0306 0.1396 0.0081
Mg ×4 at 0.5569 0.4553 0.0578
Tl ×4 at 0.5940 0.2180 0.0720
Co ×4 at 0.0358 0.4210 0.0182
Co ×2 at 0.1429 0.5000 0.2295
O ×4 at 0.0286 0.4213 0.5097
O ×4 at 0.0202 0.3414 0.9972
O ×4 at 0.5342 0.4213 0.5104
O ×4 at 0.4409 0.2771 0.9159
O ×2 at 0.6591 0.5000 0.8044
O ×2 at 0.2035 0.5000 0.8043
Volume 255.1 Å³ per formula unit, formation energy -1.739 eV/atom

LiSb3TeClO6
Space group Cm (No. 8), 24 atoms in the conventional cell
Cell: a = 15.259 Å, b = 4.101 Å, c = 9.099 Å, β = 121.76 °
Li ×2 at 0.8636 0.5000 0.8066
Sb ×2 at 0.6684 0.5000 0.4807
Sb ×2 at 0.6642 0.5000 0.8718
Sb ×2 at 0.3473 0.5000 0.1593
Te ×2 at 0.3651 0.5000 0.5520
Cl ×2 at 0.5199 0.0000 0.5148
O ×2 at 0.7245 0.0000 0.5134
O ×2 at 0.3251 0.0000 0.5593
O ×2 at 0.3034 0.0000 0.0874
O ×2 at 0.7121 0.0000 0.9334
O ×2 at 0.2791 0.5000 0.2905
O ×2 at 0.7269 0.5000 0.7308
Volume 242.1 Å³ per formula unit, formation energy -1.227 eV/atom

RbTa3Te2O12
Space group Pbcm (No. 57), 72 atoms in the conventional cell
Cell: a = 3.943 Å, b = 14.907 Å, c = 17.502 Å
Rb ×4 at 0.2204 0.0742 0.2500
Ta ×4 at 0.2513 0.7938 0.2500
Ta ×8 at 0.7550 0.1496 0.0693
Te ×8 at 0.6192 0.9125 0.0970
O ×8 at 0.2811 0.9333 0.0238
O ×8 at 0.7065 0.0299 0.1279
O ×8 at 0.2892 0.8959 0.1732
O ×8 at 0.2891 0.7070 0.1681
O ×4 at 0.7829 0.8011 0.2500
O ×4 at 0.7072 0.2500 0.0000
O ×8 at 0.2207 0.1450 0.0672
Volume 257.2 Å³ per formula unit, formation energy -2.422 eV/atom

Ce2CoSi3
Space group P6/mmm (No. 191), 12 atoms in the conventional cell
Cell: a = 8.073 Å, c = 4.190 Å
Ce ×3 at 0.5000 0.0000 0.0000
Ce ×1 at 0.0000 0.0000 0.0000
Co ×2 at 0.6667 0.3333 0.5000
Si ×6 at 0.6594 0.8297 0.5000
Volume 118.2 Å³ per formula unit, formation energy -0.832 eV/atom
Same arrangement of atoms: Eu2PdSi3